Relaxed crystal structures (computed, from a machine-learned potential, ±0.05 eV/atom)

### Mg2NdAg
Space group Fm-3m (No. 225), 16 atoms in the conventional cell
Cell: a = 7.092 Å
Nd ×4 at 0.0000 0.5000 0.0000; neighbours 8 Mg at 3.07 Å, 6 Ag at 3.55 Å, 12 Nd at 5.02 Å
Mg ×8 at 0.7500 0.2500 0.2500; neighbours 4 Ag at 3.07 Å, 4 Nd at 3.07 Å
Ag ×4 at 0.0000 0.0000 0.0000; neighbours 8 Mg at 3.07 Å, 6 Nd at 3.55 Å
Volume 89.2 Å³ per formula unit, formation energy -0.089 eV/atom

### Bi2TeO2
Space group I4/mmm (No. 139), 10 atoms in the conventional cell
Cell: a = 3.952 Å, c = 12.627 Å
Bi ×4 at 0.0000 0.0000 0.8474; neighbours 4 O at 2.33 Å, 4 Te at 3.39 Å
Te ×2 at 0.5000 0.5000 0.0000; neighbours 8 Bi at 3.39 Å
O ×4 at 0.5000 0.0000 0.7500; neighbours 4 Bi at 2.33 Å
Volume 98.6 Å³ per formula unit, formation energy -0.850 eV/atom

### LiBi3SiO7
Space group P6_3 (No. 173), 24 atoms in the conventional cell
Cell: a = 8.452 Å, c = 5.173 Å
Li ×2 at 0.0000 0.0000 0.5225; neighbours 6 O at 1.95–2.32 Å
Si ×2 at 0.6667 0.3333 0.6731; neighbours 4 O at 1.62–1.64 Å
Bi ×6 at 0.7313 0.6449 0.1954; neighbours 6 O at 2.17–2.70 Å
O ×6 at 0.8575 0.7728 0.8310; neighbours 2 Li at 1.95–2.32 Å, 3 Bi at 2.17–2.70 Å
O ×6 at 0.5294 0.3998 0.5524; neighbours 1 Si at 1.64 Å, 2 Bi at 2.17–2.66 Å
O ×2 at 0.6667 0.3333 0.9855; neighbours 1 Si at 1.62 Å, 3 Bi at 2.64 Å
Volume 160.0 Å³ per formula unit, formation energy -1.812 eV/atom